## Mixtures of solids and their lowest-energy products at 0 K (calculated, from a machine-learned potential)

NiTe + PuTe2: no products of lower energy found
3 ZnO + 2 Gd → 3 Zn + Gd2O3   −8.11 ± 0.16 eV
BaF2 + Pu: no products of lower energy found
BiCl3 + HgCl2: no products of lower energy found